YC3O8 polymorphs (computed, from a machine-learned potential, ±1.9 kcal/mol)

a) P2_12_12_1, 153.8 Å³ per formula unit, energy above the lowest 0.0 kcal/mol; a = 6.934 Å, b = 7.699 Å, c = 11.523 Å
   Y: 8 O at 2.26–2.47 Å
   C: 2 to 3 O at 1.15–1.32 Å
   O: 1 C at 1.15–1.32 Å, 0 to 2 Y at 2.26–2.47 Å
b) P2_12_12_1, 161.4 Å³ per formula unit, energy above the lowest 6.7 kcal/mol; a = 6.956 Å, b = 7.806 Å, c = 11.893 Å
   Y: 7 O at 2.17–2.53 Å
   C: 2 to 3 O at 1.16–1.30 Å
   O: 1 C at 1.16–1.30 Å, 0 to 1 Y at 2.17–2.53 Å